## Relaxed crystal structure (computed, from a machine-learned potential, ±3 kJ/mol per atom)

Na3CoF6
Space group P2_1/c (No. 14), 20 atoms in the conventional cell
Cell: a = 5.355 Å, b = 5.594 Å, c = 9.362 Å, β = 124.61 °
Na ×4 at 0.2721 0.9394 0.2538; neighbours 8 F at 2.26–2.83 Å
Na ×2 at 0.5000 0.5000 0.5000; neighbours 6 F at 2.20–2.26 Å
Co ×2 at 0.0000 0.5000 0.0000; neighbours 6 F at 1.83 Å
F ×4 at 0.2339 0.2278 0.0681; neighbours 1 Co at 1.84 Å, 4 Na at 2.26–2.83 Å
F ×4 at 0.1095 0.5497 0.2225; neighbours 1 Co at 1.84 Å, 3 Na at 2.24–2.30 Å
F ×4 at 0.3293 0.6763 0.0507; neighbours 1 Co at 1.83 Å, 4 Na at 2.20–2.70 Å
Volume 115.4 Å³ per formula unit, formation energy -2597 kJ/mol

## Relaxed crystal structures (±0.03 eV per atom)

### NaCoF3
Space group Cmcm (No. 63), 20 atoms in the conventional cell
Cell: a = 3.046 Å, b = 10.011 Å, c = 7.399 Å
Na ×4 at 0.0000 0.2538 0.2500; neighbours 8 F at 2.27–2.58 Å
Co ×4 at 0.0000 0.0000 0.5000; neighbours 6 F at 2.01–2.05 Å
F ×4 at 0.5000 0.4215 0.2500; neighbours 2 Co at 2.01 Å, 2 Na at 2.27 Å
F ×8 at 0.5000 0.1295 0.4396; neighbours 2 Co at 2.05 Å, 3 Na at 2.42–2.58 Å
Volume 56.4 Å³ per formula unit, formation energy -13.00 eV per formula unit

### NaCoF3
Space group Pnma (No. 62), 20 atoms in the conventional cell
Cell: a = 5.580 Å, b = 7.718 Å, c = 5.366 Å
Na ×4 at 0.4399 0.7500 0.5178; neighbours 8 F at 2.26–2.75 Å
Co ×4 at 0.5000 0.5000 0.0000; neighbours 6 F at 2.03 Å
F ×8 at 0.8002 0.4419 0.1951; neighbours 2 Co at 2.03 Å, 3 Na at 2.28–2.75 Å
F ×4 at 0.9574 0.2500 0.6106; neighbours 2 Co at 2.03 Å, 2 Na at 2.26–2.32 Å
Volume 57.8 Å³ per formula unit, formation energy -13.09 eV per formula unit

### NaCoF4
Space group Pbcn (No. 60), 24 atoms in the conventional cell
Cell: a = 4.897 Å, b = 5.577 Å, c = 10.781 Å
Na ×4 at 0.0000 0.5000 0.0000; neighbours 6 F at 2.20–2.40 Å
Co ×4 at 0.0000 0.8446 0.2500; neighbours 6 F at 1.80–2.00 Å
F ×8 at 0.1628 0.8262 0.1002; neighbours 1 Co at 1.80 Å, 2 Na at 2.20–2.26 Å
F ×8 at 0.2468 0.5862 0.3131; neighbours 2 Co at 1.95–2.00 Å, 1 Na at 2.40 Å
Volume 73.6 Å³ per formula unit, formation energy -14.59 eV per formula unit

### Na2CoNiF7
Space group Imma (No. 74), 44 atoms in the conventional cell
Cell: a = 7.259 Å, b = 10.082 Å, c = 7.307 Å
Na ×4 at 0.0000 0.5000 0.0000; neighbours 8 F at 2.18–2.79 Å
Na ×4 at 0.7500 0.2500 0.7500; neighbours 8 F at 2.39–2.70 Å
Co ×4 at 0.2500 0.7500 0.7500; neighbours 6 F at 1.88–1.92 Å
Ni ×4 at 0.0000 0.5000 0.5000; neighbours 6 F at 1.96–2.00 Å
F ×8 at 0.5000 0.0967 0.7667; neighbours 1 Ni at 1.96 Å, 3 Na at 2.18–2.39 Å
F ×16 at 0.2917 0.1196 0.0707; neighbours 1 Co at 1.88 Å, 1 Ni at 2.00 Å, 2 Na at 2.49–2.70 Å
F ×4 at 0.5000 0.7500 0.6652; neighbours 2 Co at 1.92 Å, 2 Na at 2.79 Å
Volume 133.7 Å³ per formula unit, formation energy -27.43 eV per formula unit

### RbNa2CoF6
Space group Fm-3m (No. 225), 40 atoms in the conventional cell
Cell: a = 8.688 Å
Rb ×4 at 0.5000 0.0000 0.0000; neighbours 6 F at 2.52 Å
Na ×8 at 0.7500 0.7500 0.7500
Co ×4 at 0.5000 0.5000 0.0000; neighbours 6 F at 1.82 Å
F ×24 at 0.2099 0.0000 0.0000; neighbours 1 Co at 1.82 Å, 1 Rb at 2.52 Å
Volume 163.9 Å³ per formula unit, formation energy -24.57 eV per formula unit

### Na2TlCoF6
Space group R3 (No. 146), 30 atoms in the conventional cell
Cell: a = 5.653 Å, c = 15.583 Å
Na ×3 at 0.0000 0.0000 0.3165; neighbours 6 F at 2.22–2.44 Å
Na ×3 at 0.6667 0.3333 0.1203; neighbours 6 F at 2.24–2.45 Å
Tl ×3 at 0.3333 0.6667 0.1904; neighbours 3 F at 2.52 Å
Co ×3 at 0.6667 0.3333 0.3186; neighbours 6 F at 1.84 Å
F ×9 at 0.3840 0.2753 0.2465; neighbours 1 Co at 1.84 Å, 2 Na at 2.22–2.45 Å, 1 Tl at 2.52 Å
F ×9 at 0.2893 0.0327 0.0495; neighbours 1 Co at 1.85 Å, 2 Na at 2.24–2.44 Å
Volume 143.7 Å³ per formula unit, formation energy -23.74 eV per formula unit

### NaCoZr2F11
Space group C2/m (No. 12), 30 atoms in the conventional cell
Cell: a = 9.074 Å, b = 6.698 Å, c = 7.740 Å, β = 116.14 °
Na ×2 at 0.5000 0.5000 0.5000; neighbours 8 F at 2.18–2.73 Å
Zr ×4 at 0.0053 0.5000 0.7354; neighbours 7 F at 1.95–2.14 Å
Co ×2 at 0.0000 0.0000 0.0000; neighbours 6 F at 2.02–2.05 Å
F ×8 at 0.9848 0.7948 0.1885; neighbours 1 Zr at 2.05 Å, 1 Co at 2.05 Å, 1 Na at 2.73 Å
F ×4 at 0.7665 0.5000 0.6086; neighbours 1 Zr at 1.95 Å, 1 Na at 2.18 Å
F ×4 at 0.0000 0.6713 0.5000; neighbours 2 Zr at 2.14 Å, 1 Na at 2.20 Å
F ×4 at 0.2523 0.5000 0.8508; neighbours 1 Zr at 2.01 Å, 1 Co at 2.02 Å
F ×2 at 0.0000 0.5000 0.0000; neighbours 2 Zr at 2.07 Å
Volume 211.2 Å³ per formula unit, formation energy -53.15 eV per formula unit

### RbCoNiF6
Space group Imma (No. 74), 36 atoms in the conventional cell
Cell: a = 7.139 Å, b = 7.256 Å, c = 10.113 Å
Rb ×4 at 0.5000 0.7500 0.1157; neighbours 12 F at 2.91–3.60 Å
Co ×4 at 0.0000 0.5000 0.0000; neighbours 6 F at 1.88–1.94 Å
Ni ×4 at 0.7500 0.2500 0.2500; neighbours 6 F at 1.95–1.99 Å
F ×4 at 0.0000 0.7500 0.0671; neighbours 2 Co at 1.94 Å, 3 Rb at 3.21–3.60 Å
F ×4 at 0.5000 0.2500 0.1717; neighbours 2 Ni at 1.95 Å, 1 Rb at 2.91 Å
F ×16 at 0.8086 0.9513 0.8765; neighbours 1 Co at 1.88 Å, 1 Ni at 1.99 Å, 2 Rb at 3.09–3.58 Å
Volume 131.0 Å³ per formula unit, formation energy -21.61 eV per formula unit